## Crystal structures (calculated, machine-learned potential, ±1.2 kcal/mol per atom)

Na2GeS6O21
Space group P2_12_12_1 (No. 19), 120 atoms in the conventional cell
Cell: a = 9.632 Å, b = 12.580 Å, c = 14.455 Å
Na ×4 at 0.0620 0.6992 0.9603; neighbours 6 O at 2.28–2.64 Å
Na ×4 at 0.3835 0.6807 0.3843; neighbours 6 O at 2.31–2.51 Å
Ge ×4 at 0.9314 0.5343 0.2769; neighbours 6 O at 1.85–1.87 Å
S ×4 at 0.6647 0.4009 0.2760; neighbours 4 O at 1.41–1.63 Å
S ×4 at 0.0193 0.4683 0.0856; neighbours 4 O at 1.41–1.62 Å
S ×4 at 0.6480 0.6177 0.2254; neighbours 4 O at 1.41–1.61 Å
S ×4 at 0.2000 0.6072 0.1795; neighbours 4 O at 1.42–1.63 Å
S ×4 at 0.0258 0.6161 0.4635; neighbours 4 O at 1.41–1.63 Å
S ×4 at 0.1162 0.4091 0.4186; neighbours 4 O at 1.41–1.62 Å
O ×4 at 0.0643 0.6267 0.2287; neighbours 1 S at 1.51 Å, 1 Ge at 1.86 Å
O ×4 at 0.8040 0.6262 0.2235; neighbours 1 S at 1.51 Å, 1 Ge at 1.85 Å
O ×4 at 0.7910 0.4467 0.3233; neighbours 1 S at 1.51 Å, 1 Ge at 1.87 Å
O ×4 at 0.9688 0.5603 0.0400; neighbours 1 S at 1.42 Å, 1 Na at 2.28 Å
O ×4 at 0.0694 0.4460 0.3252; neighbours 1 S at 1.50 Å, 1 Ge at 1.87 Å
O ×4 at 0.6236 0.4938 0.2027; neighbours 2 S at 1.61–1.63 Å
O ×4 at 0.9378 0.4464 0.1724; neighbours 1 S at 1.51 Å, 1 Ge at 1.87 Å
O ×4 at 0.2619 0.4236 0.4263; neighbours 1 S at 1.42 Å, 1 Na at 2.35 Å
O ×4 at 0.9216 0.6130 0.3857; neighbours 1 S at 1.51 Å, 1 Ge at 1.86 Å
O ×4 at 0.6964 0.3137 0.2180; neighbours 1 S at 1.41 Å, 1 Na at 2.36 Å
O ×4 at 0.5927 0.6701 0.1473; neighbours 1 S at 1.41 Å, 1 Na at 2.28 Å
O ×4 at 0.5551 0.3923 0.3405; neighbours 1 S at 1.41 Å, 1 Na at 2.36 Å
O ×4 at 0.9643 0.6594 0.5435; neighbours 1 S at 1.41 Å, 1 Na at 2.40 Å
O ×4 at 0.5944 0.6395 0.3148; neighbours 1 S at 1.42 Å, 1 Na at 2.33 Å
O ×4 at 0.0393 0.3730 0.0355; neighbours 1 S at 1.41 Å, 1 Na at 2.41 Å
O ×4 at 0.0406 0.4908 0.4887; neighbours 2 S at 1.62 Å
O ×4 at 0.3098 0.5828 0.2409; neighbours 1 S at 1.42 Å, 1 Na at 2.51 Å
O ×4 at 0.1577 0.6519 0.4331; neighbours 1 S at 1.42 Å, 1 Na at 2.31 Å
O ×4 at 0.2189 0.6853 0.1099; neighbours 1 S at 1.42 Å, 1 Na at 2.64 Å
O ×4 at 0.0588 0.3094 0.4427; neighbours 1 S at 1.41 Å, 1 Na at 2.29 Å
O ×4 at 0.1716 0.4944 0.1271; neighbours 2 S at 1.62 Å
Volume 437.9 Å³ per formula unit, formation energy −1095 kcal/mol

---

Nd3Ni29Si4
Space group P4/nmm (No. 129), 72 atoms in the conventional cell, origin choice 2
Cell: a = 10.821 Å, c = 7.628 Å
Nd ×2 at 0.7500 0.2500 0.5000; neighbours 16 Ni at 2.88–3.17 Å, 4 Si at 3.16 Å
Nd ×4 at 0.0000 0.0000 0.0000; neighbours 16 Ni at 2.84–3.19 Å, 4 Si at 3.12 Å
Si ×8 at 0.2500 0.9376 0.8168; neighbours 9 Ni at 2.28–2.53 Å, 3 Nd at 3.12–3.16 Å
Ni ×2 at 0.2500 0.2500 0.5156; neighbours 12 Ni at 2.43–2.48 Å
Ni ×8 at 0.2500 0.0215 0.5126; neighbours 9 Ni at 2.44–2.48 Å, 1 Si at 2.49 Å, 1 Nd at 2.94 Å
Ni ×8 at 0.2500 0.6313 0.1205; neighbours 3 Si at 2.43–2.45 Å, 6 Ni at 2.53–2.58 Å, 3 Nd at 3.17–3.19 Å
Ni ×8 at 0.2500 0.0922 0.0220; neighbours 1 Si at 2.29 Å, 7 Ni at 2.41–2.53 Å, 2 Nd at 2.89 Å
Ni ×8 at 0.3656 0.3656 0.7439; neighbours 9 Ni at 2.48–2.54 Å, 2 Si at 2.53 Å, 1 Nd at 2.84 Å
Ni ×8 at 0.3622 0.3622 0.2894; neighbours 9 Ni at 2.39–2.44 Å, 1 Nd at 3.05 Å
Ni ×16 at 0.4162 0.5735 0.3428; neighbours 1 Si at 2.28 Å, 7 Ni at 2.39–2.55 Å, 2 Nd at 2.88 Å
Volume 446.5 Å³ per formula unit, formation energy −181 kcal/mol